# Crystal structures (computed, ±1.2 kcal/mol per atom)

Nb4P2S21
Space group C2 (No. 5), 108 atoms in the conventional cell
Cell: a = 25.922 Å, b = 7.458 Å, c = 12.967 Å, β = 103.17 °
Nb ×4 at 0.1434 0.4393 0.6785; neighbours 8 S at 2.46–2.66 Å, 1 Nb at 2.85 Å
Nb ×4 at 0.3574 0.0602 0.8219; neighbours 8 S at 2.47–2.68 Å, 1 Nb at 2.85 Å
Nb ×4 at 0.1427 0.5648 0.4703; neighbours 8 S at 2.47–2.67 Å, 1 Nb at 2.85 Å
Nb ×4 at 0.3575 0.9360 0.0300; neighbours 8 S at 2.47–2.68 Å, 1 Nb at 2.85 Å
P ×4 at 0.1089 0.8929 0.3084; neighbours 4 S at 2.00–2.12 Å
P ×4 at 0.3898 0.6065 0.1925; neighbours 4 S at 2.00–2.12 Å
S ×4 at 0.2137 0.3786 0.5832; neighbours 1 S at 2.02 Å, 2 Nb at 2.46–2.50 Å
S ×4 at 0.2871 0.1242 0.9167; neighbours 1 S at 2.02 Å, 2 Nb at 2.47–2.50 Å
S ×4 at 0.1537 0.0924 0.6985; neighbours 1 P at 2.00 Å, 1 Nb at 2.61 Å
S ×4 at 0.3497 0.4047 0.8045; neighbours 1 P at 2.01 Å, 1 Nb at 2.58 Å
S ×4 at 0.0734 0.3682 0.5152; neighbours 1 S at 2.05 Å, 2 Nb at 2.49–2.51 Å
S ×4 at 0.4275 0.1292 0.9860; neighbours 1 S at 2.05 Å, 2 Nb at 2.48–2.52 Å
S ×4 at 0.1489 0.9129 0.4594; neighbours 1 P at 2.00 Å, 1 Nb at 2.61 Å
S ×4 at 0.3517 0.5912 0.0399; neighbours 1 P at 2.00 Å, 1 Nb at 2.58 Å
S ×4 at 0.2111 0.5525 0.3551; neighbours 1 S at 2.05 Å, 2 Nb at 2.56 Å
S ×4 at 0.2884 0.9499 0.1444; neighbours 1 S at 2.05 Å, 2 Nb at 2.56–2.57 Å
S ×4 at 0.2123 0.6372 0.6299; neighbours 1 S at 2.02 Å, 2 Nb at 2.47–2.50 Å
S ×4 at 0.2878 0.8653 0.8702; neighbours 1 S at 2.02 Å, 2 Nb at 2.47–2.51 Å
S ×4 at 0.0722 0.6478 0.2920; neighbours 1 P at 2.05 Å, 2 Nb at 2.67 Å
S ×4 at 0.4272 0.8504 0.2096; neighbours 1 P at 2.05 Å, 2 Nb at 2.66 Å
S ×4 at 0.0527 0.1042 0.2843; neighbours 1 S at 2.06 Å, 1 P at 2.12 Å
S ×4 at 0.4457 0.3941 0.2265; neighbours 1 S at 2.06 Å, 1 P at 2.12 Å
S ×4 at 0.0716 0.6254 0.5690; neighbours 1 S at 2.05 Å, 2 Nb at 2.49–2.51 Å
S ×4 at 0.4285 0.8724 0.9312; neighbours 1 S at 2.05 Å, 2 Nb at 2.49–2.52 Å
S ×4 at 0.1596 0.3401 0.3327; neighbours 1 S at 2.05 Å, 2 Nb at 2.55 Å
S ×4 at 0.3405 0.1606 0.1665; neighbours 1 S at 2.05 Å, 2 Nb at 2.55 Å
S ×4 at 0.4986 0.4988 0.8471; neighbours 2 S at 2.06 Å
Volume 610.2 Å³ per formula unit, formation energy -402 kcal/mol

---

NbP2S8
Space group Cmce (No. 64), 88 atoms in the conventional cell
Cell: a = 20.125 Å, b = 11.545 Å, c = 9.467 Å
Nb ×8 at 0.5707 0.0000 0.0000; neighbours 8 S at 2.49–2.65 Å, 1 Nb at 2.85 Å
P ×16 at 0.6889 0.8140 0.0157; neighbours 4 S at 1.99–2.12 Å
S ×16 at 0.7820 0.1474 0.0782; neighbours 2 P at 2.10–2.12 Å
S ×16 at 0.8870 0.3104 0.8803; neighbours 1 P at 1.99 Å, 1 Nb at 2.61 Å
S ×16 at 0.6665 0.0748 0.8316; neighbours 1 P at 1.99 Å, 1 Nb at 2.65 Å
S ×8 at 0.5000 0.9861 0.7832; neighbours 1 S at 2.02 Å, 2 Nb at 2.50 Å
S ×8 at 0.5000 0.1443 0.8747; neighbours 1 S at 2.02 Å, 2 Nb at 2.49 Å
Volume 275.0 Å³ per formula unit, formation energy -129 kcal/mol

---

Nb2PS10
Space group P2_12_12 (No. 18), 52 atoms in the conventional cell
Cell: a = 12.905 Å, b = 13.739 Å, c = 7.136 Å
Nb ×4 at 0.9173 0.7540 0.9369; neighbours 8 S at 2.48–2.64 Å, 1 Nb at 2.85 Å
Nb ×4 at 0.2085 0.7482 0.9326; neighbours 8 S at 2.49–2.63 Å, 1 Nb at 2.85 Å
P ×4 at 0.0581 0.6537 0.6201; neighbours 4 S at 2.00–2.10 Å
S ×4 at 0.3486 0.8579 0.8203; neighbours 1 S at 2.04 Å, 2 Nb at 2.48 Å
S ×4 at 0.5650 0.6878 0.8513; neighbours 1 S at 2.05 Å, 2 Nb at 2.56 Å
S ×4 at 0.5653 0.6230 0.1102; neighbours 1 S at 2.05 Å, 2 Nb at 2.57 Å
S ×4 at 0.4272 0.0317 0.5560; neighbours 1 S at 2.07 Å, 1 P at 2.10 Å
S ×4 at 0.2217 0.1329 0.8289; neighbours 1 S at 2.04 Å, 2 Nb at 2.49 Å
S ×4 at 0.8082 0.2758 0.5705; neighbours 1 P at 2.01 Å, 1 Nb at 2.61 Å
S ×4 at 0.0727 0.2714 0.5760; neighbours 1 P at 2.00 Å, 1 Nb at 2.60 Å
S ×4 at 0.0598 0.6180 0.8986; neighbours 1 P at 2.05 Å, 2 Nb at 2.63 Å
S ×4 at 0.2988 0.8875 0.0849; neighbours 1 S at 2.04 Å, 2 Nb at 2.48 Å
S ×4 at 0.3294 0.6071 0.9057; neighbours 1 S at 2.04 Å, 2 Nb at 2.49 Å
Volume 316.3 Å³ per formula unit, formation energy -201 kcal/mol

---

NbPSe
Space group Immm (No. 71), 12 atoms in the conventional cell
Cell: a = 3.458 Å, b = 4.818 Å, c = 12.342 Å
Nb ×4 at 0.5000 0.5000 0.8830; neighbours 4 P at 2.59 Å, 4 Se at 2.68–2.72 Å, 1 Nb at 2.89 Å
P ×4 at 0.0000 0.7672 0.0000; neighbours 1 P at 2.24 Å, 4 Nb at 2.59 Å
Se ×4 at 0.0000 0.5000 0.7125; neighbours 4 Nb at 2.68–2.72 Å
Volume 51.4 Å³ per formula unit, formation energy -59 kcal/mol

---

NbVP
Space group Pnma (No. 62), 12 atoms in the conventional cell
Cell: a = 6.391 Å, b = 3.396 Å, c = 7.674 Å
Nb ×4 at 0.0376 0.7500 0.3321; neighbours 5 P at 2.56–2.76 Å, 6 V at 2.82–3.10 Å, 6 Nb at 3.12–3.43 Å
V ×4 at 0.1358 0.7500 0.9421; neighbours 4 P at 2.37–2.48 Å, 4 V at 2.59–3.40 Å, 6 Nb at 2.82–3.10 Å
P ×4 at 0.7597 0.7500 0.8601; neighbours 4 V at 2.37–2.48 Å, 5 Nb at 2.56–2.76 Å
Volume 41.6 Å³ per formula unit, formation energy -67 kcal/mol

---

PbNb3S6
Space group P6_3/mcm (No. 193), 20 atoms in the conventional cell
Cell: a = 5.774 Å, c = 14.751 Å
Nb ×2 at 0.0000 0.0000 0.2500; neighbours 6 S at 2.49 Å
Nb ×4 at 0.6667 0.3333 0.7500; neighbours 6 S at 2.47 Å
Pb ×2 at 0.0000 0.0000 0.5000; neighbours 6 S at 2.89 Å
S ×12 at 0.0000 0.6632 0.6447; neighbours 3 Nb at 2.47–2.49 Å, 1 Pb at 2.89 Å
Volume 213.0 Å³ per formula unit, formation energy -268 kcal/mol


# Crystal structures (±0.7 kcal/mol per atom)

PbNb6S8
Space group P-3 (No. 147), 15 atoms in the conventional cell
Cell: a = 9.591 Å, c = 3.354 Å
Nb ×6 at 0.6255 0.5137 0.7510; neighbours 6 S at 2.46–2.64 Å, 2 Nb at 2.83 Å
Pb ×1 at 0.0000 0.0000 0.0000; neighbours 6 S at 3.16 Å
S ×2 at 0.3333 0.6667 0.7489; neighbours 6 Nb at 2.58 Å
S ×6 at 0.9423 0.6573 0.7481; neighbours 4 Nb at 2.46–2.64 Å, 1 Pb at 3.16 Å
Volume 267.1 Å³ per formula unit, formation energy −413 kcal/mol
Same arrangement of atoms: CuNb6Se8, TlNb6Se8, AgNb6Se8

PbNbS2
Space group P6_3/mmc (No. 194), 8 atoms in the conventional cell
Cell: a = 3.335 Å, c = 17.724 Å
Nb ×2 at 0.3333 0.6667 0.2500; neighbours 6 S at 2.47 Å
Pb ×2 at 0.0000 0.0000 0.5000; neighbours 2 S at 2.89 Å
S ×4 at 0.0000 0.0000 0.6628; neighbours 3 Nb at 2.47 Å, 1 Pb at 2.89 Å
Volume 85.3 Å³ per formula unit, formation energy −93 kcal/mol
Same arrangement of atoms: SnTaS2, SnNbS2, PbTaS2

PbNb12Se16
Space group P-1 (No. 2), 29 atoms in the conventional cell
Cell: a = 6.941 Å, b = 9.968 Å, c = 10.553 Å, α = 118.18 °, β = 109.20 °, γ = 90.00 °
Nb ×2 at 0.1787 0.6207 0.1078; neighbours 6 Se at 2.57–2.76 Å, 2 Nb at 2.87 Å
Nb ×2 at 0.6783 0.6204 0.1077; neighbours 6 Se at 2.58–2.77 Å, 2 Nb at 2.86 Å
Nb ×2 at 0.3827 0.8927 0.5123; neighbours 6 Se at 2.58–2.78 Å, 2 Nb at 2.85–2.87 Å
Nb ×2 at 0.8792 0.8919 0.5134; neighbours 6 Se at 2.57–2.75 Å, 1 Nb at 2.87 Å
Nb ×2 at 0.3120 0.4866 0.3784; neighbours 6 Se at 2.57–2.75 Å, 1 Nb at 2.87 Å
Nb ×2 at 0.8165 0.4878 0.3805; neighbours 6 Se at 2.58–2.78 Å, 2 Nb at 2.85–2.87 Å
Pb ×1 at 0.5000 0.0000 0.0000; neighbours 6 Se at 3.22 Å
Se ×2 at 0.7656 0.9415 0.2785; neighbours 4 Nb at 2.58–2.77 Å, 1 Pb at 3.23 Å
Se ×2 at 0.2642 0.9403 0.2776; neighbours 4 Nb at 2.57–2.76 Å
Se ×2 at 0.9566 0.7225 0.6628; neighbours 4 Nb at 2.57–2.75 Å
Se ×2 at 0.4580 0.7214 0.6629; neighbours 4 Nb at 2.58–2.78 Å, 1 Pb at 3.23 Å
Se ×2 at 0.6558 0.3364 0.0587; neighbours 4 Nb at 2.57–2.78 Å, 1 Pb at 3.22 Å
Se ×2 at 0.1550 0.3382 0.0595; neighbours 4 Nb at 2.58–2.75 Å
Se ×2 at 0.9589 0.3328 0.6664; neighbours 6 Nb at 2.69 Å
Se ×2 at 0.4584 0.3338 0.6668; neighbours 6 Nb at 2.68 Å
Volume 597.1 Å³ per formula unit, formation energy −655 kcal/mol